## Lowest-energy products of mixtures of solids, 0 K (calculated, from a machine-learned potential)

PCl5 + 5 K → P + 5 KCl   -1747 ± 20 kJ/mol
Dy2Se3 + 3 Ba → 2 Dy + 3 BaSe   -339 ± 30 kJ/mol
Np2S5 + 5 Ba → 2 Np + 5 BaS   -1314 ± 100 kJ/mol
Ta3N5 + NH3: no products of lower energy found
La2S3 + SnS2 → La2SnS5   -30 ± 18 kJ/mol
3 RuO2 + 4 Al → 3 Ru + 2 Al2O3   -2439 ± 20 kJ/mol
2 RuCl3 + 3 Sr → 2 Ru + 3 SrCl2   -1999 ± 20 kJ/mol
PtO2 + Ir → Pt + IrO2   -84 ± 8 kJ/mol
5 ErF3 + 6 K → 2 Er + 3 K2ErF5   -153 ± 50 kJ/mol
MgS + ZnS: no products of lower energy found


PCl3 + 3 Tl ⟶ P + 3 TlCl   -288 ± 13 kJ/mol
3 NiI2 + 2 Dy ⟶ 3 Ni + 2 DyI3   -874 ± 20 kJ/mol
Li2Se + Sr ⟶ 2 Li + SrSe   -39 ± 15 kJ/mol
NiI2 + MgI2: no products of lower energy found
PrCl3 + Ac ⟶ Pr + AcCl3   -68 ± 10 kJ/mol
Eu2S3 + Pt ⟶ 2 EuS + PtS   -65 ± 20 kJ/mol
10 GaCl3 + 10 Cr ⟶ 9 CrCl2 + 6 GaCl2 + CrGa4   -649 ± 80 kJ/mol
PrN + GaN: no products of lower energy found
BF3 + PdF4: no products of lower energy found
Pm2O3 + Sm: no products of lower energy found